Polymorphs of LiLa2Fe2Te2O12 (computed, machine-learned potential, ±7 meV/atom)

1) P3, 243.7 Å³ per formula unit, energy above the lowest 7 meV/atom; a = 5.270 Å, c = 10.134 Å
   Li: 6 O at 2.04–2.21 Å
   La: 6 O at 2.39–2.50 Å
   Fe: 6 O at 2.03–2.15 Å
   Te: 6 O at 1.90–1.94 Å
   O: 1 Te at 1.90–1.94 Å, 1 Fe at 2.03–2.15 Å, 1 La at 2.39–2.50 Å, 0 to 1 Li at 2.04–2.21 Å
2) P312, 249.1 Å³ per formula unit, energy above the lowest 0 meV/atom; a = 5.186 Å, c = 10.692 Å
   Li: 6 O at 2.08 Å
   La: 6 O at 2.43–2.47 Å
   Fe: 6 O at 2.02–2.11 Å
   Te: 6 O at 1.91 Å
   O: 1 Te at 1.91 Å, 1 Fe at 2.02–2.11 Å, 1 La at 2.43–2.47 Å, 0 to 1 Li at 2.08 Å

* * *

Reaction energies between solids at 0 K

La2Te3 + Lu2O3 = La2O3 + Lu2Te3   2.56 ± 0.3 eV
2 BaSe + HfBr4 = 2 BaBr2 + HfSe2   -3.18 ± 0.3 eV
3 K2Se + 2 GaCl3 = 6 KCl + Ga2Se3   -8.53 ± 0.5 eV

* * *

Crystal structure (±0.03 eV/atom)

MgLa2Fe2Te2O12
Space group P1 (No. 1), 19 atoms in the conventional cell
Cell: a = 5.472 Å, b = 5.580 Å, c = 7.815 Å, α = 90.55 °, β = 90.29 °, γ = 92.34 °
La ×1 at 0.9972 0.0067 0.7319; neighbours 12 O at 2.37–3.26 Å
La ×1 at 0.4793 0.5802 0.2291; neighbours 10 O at 2.38–3.17 Å, 1 Te at 3.24 Å
Mg ×1 at 0.4934 0.0585 0.4718; neighbours 6 O at 2.00–2.36 Å
Fe ×1 at 0.9949 0.5289 0.9899; neighbours 6 O at 2.00–2.19 Å
Fe ×1 at 0.4739 0.6163 0.7279; neighbours 4 O at 2.04–2.24 Å
Te ×1 at 0.0001 0.5241 0.4822; neighbours 6 O at 1.88–1.96 Å
Te ×1 at 0.5021 0.0442 0.9833; neighbours 6 O at 1.88–1.99 Å, 1 La at 3.24 Å
O ×1 at 0.5666 0.0214 0.2187; neighbours 1 Te at 1.88 Å, 1 Mg at 2.03 Å, 2 La at 2.49–3.17 Å
O ×1 at 0.3182 0.3218 0.9978; neighbours 1 Te at 1.88 Å, 1 Fe at 2.15 Å, 2 La at 2.44–3.18 Å
O ×1 at 0.2787 0.3373 0.4467; neighbours 1 Te at 1.90 Å, 1 Mg at 2.00 Å, 2 La at 2.42–3.26 Å
O ×1 at 0.7859 0.2351 0.9373; neighbours 1 Te at 1.88 Å, 1 Fe at 2.00 Å, 1 La at 2.37 Å
O ×1 at 0.7965 0.2560 0.5336; neighbours 1 Te at 1.88 Å, 1 Mg at 2.01 Å, 1 La at 2.39 Å
O ×1 at 0.1058 0.5458 0.7218; neighbours 1 Te at 1.96 Å, 2 Fe at 2.04–2.19 Å, 2 La at 2.66–3.04 Å
O ×1 at 0.9077 0.5255 0.2499; neighbours 1 Te at 1.88 Å, 1 Fe at 2.09 Å, 2 La at 2.38–3.14 Å
O ×1 at 0.2114 0.8007 0.4503; neighbours 1 Te at 1.91 Å, 1 Mg at 2.07 Å, 2 La at 2.60–2.76 Å
O ×1 at 0.2244 0.8279 0.0092; neighbours 1 Te at 1.91 Å, 1 Fe at 2.05 Å, 2 La at 2.64–2.71 Å
O ×1 at 0.7265 0.7256 0.5411; neighbours 1 Te at 1.96 Å, 1 Fe at 2.09 Å, 1 Mg at 2.36 Å, 2 La at 2.57–2.88 Å
O ×1 at 0.6910 0.7552 0.9314; neighbours 1 Te at 1.99 Å, 2 Fe at 2.10–2.18 Å, 2 La at 2.66–2.77 Å
O ×1 at 0.4375 0.0149 0.7374; neighbours 1 Te at 1.96 Å, 1 Mg at 2.11 Å, 1 Fe at 2.24 Å, 2 La at 2.41–3.07 Å
Volume 238.4 Å³ per formula unit, formation energy -2.146 eV/atom

* * *

Polymorphs of LaTe (±7 meV/atom)

1) Pm-3m, 59.0 Å³ per formula unit, energy above the lowest 82 meV/atom
   La: 8 Te at 3.37 Å, 6 La at 3.89 Å
   Te: 8 La at 3.37 Å
2) Fm-3m, 65.7 Å³ per formula unit, energy above the lowest 0 meV/atom
   La: 6 Te at 3.20 Å, 12 La at 4.53 Å
   Te: 6 La at 3.20 Å

* * *

Polymorphs of LaTeCl (±1.9 kJ/mol)

a) P4/nmm, 83.3 Å³ per formula unit, relative energy 0.0 kJ/mol
   La: 4 Cl at 3.00 Å, 5 Te at 3.27–3.33 Å
   Te: 5 La at 3.27–3.33 Å
   Cl: 4 La at 3.00 Å
b) Pnma, 83.0 Å³ per formula unit, relative energy 0.4 kJ/mol
   La: 4 Cl at 2.99–3.05 Å, 5 Te at 3.29–3.32 Å
   Te: 5 La at 3.29–3.32 Å
   Cl: 4 La at 2.99–3.05 Å

* * *

Crystal structures (±0.05 eV per atom)

LaFeTeO6
Space group Pc (No. 7), 18 atoms in the conventional cell
Cell: a = 5.461 Å, b = 5.450 Å, c = 9.427 Å, β = 125.39 °
La ×2 at 0.7444 0.7710 0.7507; neighbours 12 O at 2.42–3.10 Å, 1 Te at 3.26 Å
Fe ×2 at 0.9973 0.7451 0.4998; neighbours 6 O at 1.97–2.02 Å
Te ×2 at 0.4987 0.2540 0.5003; neighbours 6 O at 1.90–1.91 Å, 1 La at 3.26 Å
O ×2 at 0.7981 0.7544 0.2445; neighbours 1 Te at 1.90 Å, 1 Fe at 1.99 Å, 2 La at 2.61–2.88 Å
O ×2 at 0.2670 0.9757 0.0289; neighbours 1 Te at 1.91 Å, 1 Fe at 2.02 Å, 2 La at 2.60–2.76 Å
O ×2 at 0.6968 0.9904 0.4708; neighbours 1 Te at 1.91 Å, 1 Fe at 2.01 Å, 2 La at 2.59–2.77 Å
O ×2 at 0.1928 0.2552 0.2561; neighbours 1 Te at 1.91 Å, 1 Fe at 2.00 Å, 2 La at 2.42–3.05 Å
O ×2 at 0.7331 0.4728 0.4677; neighbours 1 Te at 1.90 Å, 1 Fe at 1.97 Å, 2 La at 2.47–3.09 Å
O ×2 at 0.3112 0.4789 0.0310; neighbours 1 Te at 1.90 Å, 1 Fe at 1.98 Å, 2 La at 2.46–3.10 Å
Volume 114.4 Å³ per formula unit, formation energy -18.15 eV per formula unit

CrN2
Space group Cc (No. 9), 12 atoms in the conventional cell
Cell: a = 5.396 Å, b = 5.399 Å, c = 5.148 Å, β = 120.88 °
Cr ×4 at 0.5413 0.1704 0.2911; neighbours 6 N at 1.61–2.26 Å
N ×4 at 0.7044 0.1141 0.6728; neighbours 3 Cr at 1.72–2.01 Å
N ×4 at 0.2542 0.8780 0.2861; neighbours 3 Cr at 1.61–2.26 Å
Volume 32.2 Å³ per formula unit, formation energy 0.96 eV per formula unit

Cu3FeP4O16
Space group Pm (No. 6), 24 atoms in the conventional cell
Cell: a = 4.991 Å, b = 5.888 Å, c = 9.873 Å, β = 93.02 °
Fe ×1 at 0.9584 0.5000 0.7090; neighbours 6 O at 1.90–2.20 Å
Cu ×1 at 0.1257 0.0000 0.3123; neighbours 4 O at 1.82 Å
Cu ×1 at 0.3534 0.0000 0.8103; neighbours 4 O at 1.79–1.84 Å
Cu ×1 at 0.6253 0.5000 0.1905; neighbours 4 O at 1.81 Å
P ×1 at 0.0784 0.5000 0.3913; neighbours 4 O at 1.51–1.54 Å
P ×1 at 0.4482 0.5000 0.8925; neighbours 4 O at 1.49–1.57 Å
P ×1 at 0.5455 0.0000 0.1147; neighbours 4 O at 1.53 Å
P ×1 at 0.9161 0.0000 0.6040; neighbours 4 O at 1.53–1.56 Å
O ×1 at 0.1352 0.5000 0.5433; neighbours 1 P at 1.51 Å, 1 Fe at 1.90 Å
O ×2 at 0.2145 0.7006 0.3227; neighbours 1 P at 1.54 Å, 1 Cu at 1.82 Å
O ×1 at 0.2251 0.0000 0.6377; neighbours 1 P at 1.56 Å, 1 Cu at 1.79 Å
O ×1 at 0.2465 0.0000 0.1403; neighbours 1 P at 1.53 Å, 1 Cu at 1.83 Å
O ×2 at 0.2804 0.6935 0.8181; neighbours 1 P at 1.57 Å, 1 Cu at 1.84 Å, 1 Fe at 2.20 Å
O ×1 at 0.3927 0.5000 0.0427; neighbours 1 P at 1.52 Å, 1 Cu at 1.82 Å
O ×1 at 0.5745 0.0000 0.9606; neighbours 1 P at 1.54 Å, 1 Cu at 1.80 Å
O ×2 at 0.7019 0.1994 0.1804; neighbours 1 P at 1.53 Å, 1 Cu at 1.81 Å
O ×1 at 0.7413 0.5000 0.8696; neighbours 1 P at 1.49 Å, 1 Fe at 1.97 Å
O ×1 at 0.7719 0.5000 0.3630; neighbours 1 P at 1.54 Å, 1 Cu at 1.82 Å
O ×2 at 0.7868 0.2096 0.6636; neighbours 1 P at 1.53 Å, 1 Fe at 1.95 Å
O ×1 at 0.8946 0.0000 0.4486; neighbours 1 P at 1.53 Å, 1 Cu at 1.82 Å
Volume 289.7 Å³ per formula unit, formation energy -41.81 eV per formula unit

* * *

Polymorphs of MgLa2Fe2Te2O12 (±3 kcal/mol)

A) P312, 260.0 Å³ per formula unit, relative energy 0.0 kcal/mol; a = 5.258 Å, c = 10.860 Å
   La: 6 O at 2.31–2.68 Å
   Mg: 6 O at 2.06 Å
   Fe: 6 O at 2.09–2.15 Å
   Te: 6 O at 1.92–1.94 Å
   O: 1 Te at 1.92–1.94 Å, 1 Fe at 2.09–2.15 Å, 1 La at 2.31–2.68 Å, 0 to 1 Mg at 2.06 Å

B) P1, 246.8 Å³ per formula unit, relative energy 13.5 kcal/mol; a = 5.688 Å, b = 5.716 Å, c = 7.750 Å, α = 87.4 °, β = 87.7 °, γ = 78.8 °
   La: 8 to 9 O at 2.32–3.39 Å
   Mg: 5 O at 2.05–2.27 Å
   Fe: 5 O at 1.97–2.20 Å
   Te: 6 O at 1.87–1.96 Å
   O: 1 Te at 1.87–1.96 Å, 0 to 1 Mg at 2.05–2.27 Å, 0 to 1 Fe at 1.97–2.20 Å, 1 to 2 La at 2.32–3.39 Å

C) P1, 238.4 Å³ per formula unit, relative energy 12.6 kcal/mol; a = 5.472 Å, b = 5.580 Å, c = 7.815 Å, α = 90.6 °, β = 90.3 °, γ = 92.3 °
   La: 10 to 12 O at 2.37–3.26 Å, 0 to 1 Te at 3.24 Å
   Mg: 6 O at 2.00–2.36 Å
   Fe: 4 to 6 O at 2.00–2.24 Å
   Te: 6 O at 1.88–1.99 Å, 0 to 1 La at 3.24 Å
   O: 1 Te at 1.88–1.99 Å, 0 to 1 Mg at 2.00–2.36 Å, 1 to 2 La at 2.37–3.26 Å, 0 to 2 Fe at 2.00–2.24 Å

D) P3, 249.1 Å³ per formula unit, relative energy 4.4 kcal/mol; a = 5.372 Å, c = 9.966 Å
   La: 6 O at 2.39–2.46 Å
   Mg: 6 O at 2.05–2.12 Å
   Fe: 6 O at 2.02–2.29 Å
   Te: 6 O at 1.88–1.97 Å
   O: 1 Te at 1.88–1.97 Å, 1 Fe at 2.02–2.29 Å, 1 La at 2.39–2.46 Å, 0 to 1 Mg at 2.05–2.12 Å

* * *

Lowest-energy products of mixtures of solids, 0 K

La2Te3 + Sn: no products of lower energy found

XeF4 + 2 Be ⟶ Xe + 2 BeF2
Formation energies (eV): XeF4 -2.7210; Be 0.0000; Xe 0.0000; BeF2 -10.7277.
ΔE = 1×(0.0000) + 2×(-10.7277) − 1×(-2.7210) − 2×(0.0000) ≈ -18.73 ± 0.14 eV

ThI4 + 2 Sr ⟶ Th + 2 SrI2
Formation energies (eV): ThI4 -6.943; Sr 0.000; Th 0.000; SrI2 -5.885.
ΔE = 1×(0.000) + 2×(-5.885) − 1×(-6.943) − 2×(0.000) ≈ -4.83 ± 0.14 eV